# Relaxed crystal structures (computed, ±0.05 eV per atom)

### CeTaO4
Space group P2_1/c (No. 14), 24 atoms in the conventional cell
Cell: a = 7.585 Å, b = 5.499 Å, c = 7.731 Å, β = 100.40 °
Ce ×4 at 0.3468 0.2735 0.6005; neighbours 8 O at 2.34–2.79 Å
Ta ×4 at 0.8339 0.2320 0.1927; neighbours 6 O at 1.91–2.05 Å
O ×4 at 0.8335 0.1551 0.9445; neighbours 2 Ta at 1.96–2.04 Å, 1 Ce at 2.49 Å
O ×4 at 0.3346 0.9897 0.3674; neighbours 1 Ta at 1.91 Å, 3 Ce at 2.37–2.79 Å
O ×4 at 0.6171 0.4865 0.6678; neighbours 1 Ta at 2.02 Å, 3 Ce at 2.34–2.51 Å
O ×4 at 0.0573 0.4121 0.2030; neighbours 2 Ta at 1.95–2.05 Å, 1 Ce at 2.67 Å
Volume 79.3 Å³ per formula unit, formation energy -21.20 eV per formula unit

### BaPSe3
Space group P2_1/c (No. 14), 20 atoms in the conventional cell
Cell: a = 6.984 Å, b = 7.877 Å, c = 12.332 Å, β = 123.68 °
Ba ×4 at 0.2929 0.0944 0.7512; neighbours 9 Se at 3.32–3.75 Å
P ×4 at 0.6073 0.1097 0.5603; neighbours 3 Se at 2.17 Å, 1 P at 2.23 Å
Se ×4 at 0.8281 0.4861 0.2581; neighbours 1 P at 2.17 Å, 3 Ba at 3.35–3.75 Å
Se ×4 at 0.7865 0.2972 0.9727; neighbours 1 P at 2.18 Å, 3 Ba at 3.38–3.42 Å
Se ×4 at 0.3585 0.2029 0.0380; neighbours 1 P at 2.18 Å, 3 Ba at 3.32–3.41 Å
Volume 141.1 Å³ per formula unit, formation energy -6.07 eV per formula unit

### CrFe3
Space group Pm-3m (No. 221), 4 atoms in the conventional cell
Cell: a = 3.570 Å
Cr ×1 at 0.5000 0.5000 0.5000; neighbours 12 Fe at 2.52 Å
Fe ×3 at 0.5000 0.0000 0.0000; neighbours 4 Cr at 2.52 Å, 8 Fe at 2.52 Å
Volume 45.5 Å³ per formula unit, formation energy 0.39 eV per formula unit

### RbGdH2S2O9
Space group P2_1/c (No. 14), 60 atoms in the conventional cell
Cell: a = 10.238 Å, b = 8.231 Å, c = 10.403 Å, β = 119.36 °
Rb ×4 at 0.2058 0.1577 0.1789; neighbours 11 O at 2.81–3.47 Å
Gd ×4 at 0.2550 0.6394 0.0398; neighbours 8 O at 2.32–2.52 Å
H ×4 at 0.3270 0.9837 0.9791; neighbours 1 O at 0.97 Å
H ×4 at 0.4434 0.9425 0.1385; neighbours 1 O at 0.97 Å
S ×4 at 0.5052 0.7934 0.4032; neighbours 4 O at 1.45–1.48 Å
S ×4 at 0.0559 0.6371 0.1842; neighbours 4 O at 1.46–1.49 Å
O ×4 at 0.3416 0.9178 0.0625; neighbours 2 H at 0.97 Å, 1 Gd at 2.43 Å, 1 Rb at 2.99 Å
O ×4 at 0.5961 0.7123 0.5430; neighbours 1 S at 1.45 Å, 1 Rb at 2.81 Å
O ×4 at 0.3780 0.8816 0.4011; neighbours 1 S at 1.48 Å, 1 Gd at 2.34 Å, 1 Rb at 3.10 Å
O ×4 at 0.1648 0.9898 0.7018; neighbours 1 S at 1.47 Å, 1 Gd at 2.52 Å, 1 Rb at 2.96 Å
O ×4 at 0.9023 0.9290 0.6115; neighbours 1 S at 1.47 Å, 1 Gd at 2.36 Å, 2 Rb at 2.98–3.47 Å
O ×4 at 0.0862 0.7935 0.8258; neighbours 1 S at 1.46 Å, 1 Gd at 2.40 Å, 1 Rb at 2.99 Å
O ×4 at 0.0694 0.7364 0.5894; neighbours 1 S at 1.49 Å, 1 Gd at 2.42 Å, 2 Rb at 2.91–3.47 Å
O ×4 at 0.5955 0.5924 0.8695; neighbours 1 S at 1.48 Å, 1 Gd at 2.34 Å, 1 Rb at 3.10 Å
O ×4 at 0.4438 0.8265 0.7818; neighbours 1 S at 1.48 Å, 1 Gd at 2.32 Å, 1 Rb at 3.41 Å
Volume 191.0 Å³ per formula unit, formation energy -31.79 eV per formula unit

### Pt5GaP
Space group P4/mmm (No. 123), 7 atoms in the conventional cell
Cell: a = 3.883 Å, c = 6.851 Å
Ga ×1 at 0.5000 0.5000 0.0000; neighbours 12 Pt at 2.75–2.78 Å
P ×1 at 0.0000 0.0000 0.5000; neighbours 8 Pt at 2.42 Å
Pt ×4 at 0.0000 0.5000 0.2903; neighbours 2 P at 2.42 Å, 7 Pt at 2.75–2.87 Å, 2 Ga at 2.78 Å
Pt ×1 at 0.0000 0.0000 0.0000; neighbours 4 Ga at 2.75 Å, 8 Pt at 2.78 Å
Volume 103.3 Å³ per formula unit, formation energy -3.12 eV per formula unit

### AgHg2PO4
Space group Pbam (No. 55), 32 atoms in the conventional cell
Cell: a = 8.548 Å, b = 9.222 Å, c = 6.148 Å
Ag ×4 at 0.0278 0.6501 0.0000; neighbours 2 O at 2.29 Å
Hg ×8 at 0.2529 0.9694 0.2123; neighbours 3 O at 2.23–2.35 Å, 1 Hg at 2.61 Å
P ×4 at 0.9569 0.7858 0.5000; neighbours 4 O at 1.53–1.56 Å
O ×8 at 0.5515 0.6960 0.2896; neighbours 1 P at 1.53 Å, 1 Ag at 2.29 Å, 1 Hg at 2.35 Å
O ×4 at 0.6173 0.1335 0.5000; neighbours 1 P at 1.54 Å, 2 Hg at 2.29 Å
O ×4 at 0.3262 0.5965 0.5000; neighbours 1 P at 1.56 Å, 2 Hg at 2.23 Å
Volume 121.2 Å³ per formula unit, formation energy -11.06 eV per formula unit

# Relaxed crystal structures (±5 kJ/mol per atom)

### K2Cr3O10
Space group P2_1/c (No. 14), 60 atoms in the conventional cell
Cell: a = 7.218 Å, b = 17.616 Å, c = 9.505 Å, β = 129.33 °
K ×4 at 0.6124 0.1991 0.5702; neighbours 10 O at 2.78–3.43 Å
K ×4 at 0.9673 0.4136 0.6245; neighbours 9 O at 2.68–3.09 Å
Cr ×4 at 0.9066 0.7212 0.9625; neighbours 4 O at 1.60–1.83 Å
Cr ×4 at 0.7515 0.5906 0.6633; neighbours 4 O at 1.59–1.73 Å
Cr ×4 at 0.5817 0.5007 0.8443; neighbours 4 O at 1.60–1.84 Å
O ×4 at 0.8985 0.6905 0.1188; neighbours 1 Cr at 1.62 Å, 3 K at 2.69–3.43 Å
O ×4 at 0.8693 0.5723 0.5712; neighbours 1 Cr at 1.59 Å, 2 K at 2.77–2.85 Å
O ×4 at 0.6560 0.7609 0.8046; neighbours 1 Cr at 1.60 Å, 2 K at 2.86–3.05 Å
O ×4 at 0.8063 0.9817 0.5522; neighbours 1 Cr at 1.60 Å, 1 K at 2.68 Å
O ×4 at 0.6198 0.0663 0.7377; neighbours 1 Cr at 1.62 Å, 2 K at 2.81–2.87 Å
O ×4 at 0.8709 0.2212 0.9520; neighbours 1 Cr at 1.62 Å, 3 K at 2.71–3.06 Å
O ×4 at 0.5137 0.8604 0.0275; neighbours 1 Cr at 1.60 Å, 2 K at 2.94 Å
O ×4 at 0.6845 0.9947 0.2097; neighbours 2 Cr at 1.72–1.84 Å, 1 K at 3.09 Å
O ×4 at 0.9508 0.8563 0.3586; neighbours 2 Cr at 1.73–1.83 Å, 1 K at 2.94 Å
O ×4 at 0.4727 0.0822 0.3248; neighbours 1 Cr at 1.61 Å, 2 K at 2.78–2.85 Å
Volume 233.7 Å³ per formula unit, formation energy -2641 kJ/mol

### CoZr3Se6
Space group R-3 (No. 148), 30 atoms in the conventional cell
Cell: a = 6.422 Å, c = 18.128 Å
Zr ×3 at 0.3333 0.6667 0.1667; neighbours 6 Se at 2.69 Å
Zr ×6 at 0.0000 0.0000 0.1671; neighbours 6 Se at 2.69 Å
Co ×3 at 0.0000 0.0000 0.0000; neighbours 6 Se at 2.56 Å
Se ×18 at 0.6656 0.9991 0.2565; neighbours 1 Co at 2.56 Å, 3 Zr at 2.69 Å
Volume 215.8 Å³ per formula unit, formation energy -1297 kJ/mol
Same arrangement of atoms: CoTi3S6

### NdOsGa4
Space group Pmma (No. 51), 36 atoms in the conventional cell
Cell: a = 9.583 Å, b = 8.714 Å, c = 7.615 Å
Nd ×2 at 0.7500 0.5000 0.3219; neighbours 12 Ga at 3.00–3.43 Å, 4 Os at 3.46 Å, 4 Nd at 4.28–4.51 Å
Nd ×4 at 0.7500 0.2483 0.8397; neighbours 12 Ga at 3.02–3.47 Å, 4 Os at 3.45–3.53 Å, 4 Nd at 4.28–4.51 Å
Ga ×8 at 0.9241 0.2388 0.1780; neighbours 2 Os at 2.56–2.59 Å, 5 Ga at 2.69–3.03 Å, 3 Nd at 3.03–3.13 Å
Ga ×2 at 0.7500 0.0000 0.1293; neighbours 2 Os at 2.59 Å, 6 Ga at 2.69–2.82 Å, 2 Nd at 3.09 Å
Ga ×4 at 0.4390 0.0000 0.3379; neighbours 3 Os at 2.64 Å, 5 Ga at 2.73–2.78 Å, 2 Nd at 3.13 Å
Ga ×4 at 0.7500 0.1577 0.4529; neighbours 2 Os at 2.58 Å, 6 Ga at 2.75–2.82 Å, 2 Nd at 3.05–3.15 Å
Ga ×4 at 0.9120 0.5000 0.6585; neighbours 2 Os at 2.56 Å, 4 Ga at 2.73–3.03 Å, 4 Nd at 3.00–3.24 Å
Ga ×2 at 0.0000 0.5000 0.0000; neighbours 6 Ga at 2.73 Å, 6 Nd at 3.43–3.47 Å
Os ×4 at 0.0000 0.2600 0.5000; neighbours 8 Ga at 2.56–2.65 Å, 4 Nd at 3.46–3.53 Å
Os ×2 at 0.0000 0.0000 0.0000; neighbours 8 Ga at 2.59–2.64 Å, 4 Nd at 3.45 Å
Volume 106.0 Å³ per formula unit, formation energy -322 kJ/mol